# Relaxed crystal structures (computed, machine-learned potential, ±0.7 kcal/mol per atom)

### TlInCl3
Space group P-1 (No. 2), 10 atoms in the conventional cell
Cell: a = 6.933 Å, b = 7.209 Å, c = 7.719 Å, α = 66.03 °, β = 64.69 °, γ = 63.00 °
Tl ×2 at 0.7409 0.7529 0.7244; neighbours 6 Cl at 3.13–3.45 Å
In ×1 at 0.0000 0.0000 0.0000; neighbours 6 Cl at 3.08–3.09 Å
In ×1 at 0.5000 0.5000 0.5000; neighbours 6 Cl at 2.50 Å
Cl ×2 at 0.6132 0.3196 0.8131; neighbours 2 In at 2.51–3.09 Å, 2 Tl at 3.35 Å
Cl ×2 at 0.7612 0.1746 0.3698; neighbours 2 In at 2.51–3.08 Å, 2 Tl at 3.17–3.45 Å
Cl ×2 at 0.1862 0.3468 0.6615; neighbours 2 In at 2.50–3.08 Å, 2 Tl at 3.13–3.16 Å
Volume 149.9 Å³ per formula unit, formation energy -135 kcal/mol

---

### TlInCl3
Space group Cm (No. 8), 10 atoms in the conventional cell
Cell: a = 7.582 Å, b = 7.451 Å, c = 5.319 Å, β = 92.27 °
Tl ×2 at 0.4456 0.5000 0.0539; neighbours 3 Cl at 3.19–3.22 Å
In ×2 at 0.0078 0.5000 0.4808; neighbours 6 Cl at 2.63–2.70 Å
Cl ×4 at 0.7672 0.2454 0.4641; neighbours 2 In at 2.63–2.69 Å, 1 Tl at 3.19 Å
Cl ×2 at 0.0226 0.5000 0.9748; neighbours 2 In at 2.63–2.70 Å, 1 Tl at 3.22 Å
Volume 150.1 Å³ per formula unit, formation energy -122 kcal/mol

---

### IrCl3
Space group P6_3mc (No. 186), 8 atoms in the conventional cell
Cell: a = 8.475 Å, c = 3.347 Å
Ir ×2 at 0.6667 0.3333 0.2735; neighbours 6 Cl at 2.33–2.48 Å
Cl ×6 at 0.4316 0.2158 0.7421; neighbours 2 Ir at 2.33–2.48 Å
Volume 104.1 Å³ per formula unit, formation energy -6 kcal/mol

---

### K3IrCl6
Space group P2_1/c (No. 14), 40 atoms in the conventional cell
Cell: a = 12.411 Å, b = 7.397 Å, c = 11.757 Å, β = 108.17 °
K ×4 at 0.1821 0.0681 0.8855; neighbours 8 Cl at 3.09–3.35 Å
K ×4 at 0.1827 0.9296 0.2342; neighbours 8 Cl at 2.98–3.66 Å
K ×4 at 0.4028 0.4527 0.1428; neighbours 9 Cl at 3.16–3.57 Å
Ir ×2 at 0.0000 0.0000 0.5000; neighbours 6 Cl at 2.36 Å
Ir ×2 at 0.5000 0.0000 0.0000; neighbours 6 Cl at 2.35–2.37 Å
Cl ×4 at 0.3809 0.0036 0.1213; neighbours 1 Ir at 2.35 Å, 4 K at 3.12–3.34 Å
Cl ×4 at 0.6251 0.1866 0.1429; neighbours 1 Ir at 2.35 Å, 4 K at 2.98–3.39 Å
Cl ×4 at 0.5915 0.7377 0.1013; neighbours 1 Ir at 2.37 Å, 5 K at 3.12–3.66 Å
Cl ×4 at 0.8581 0.7941 0.3964; neighbours 1 Ir at 2.36 Å, 4 K at 3.07–3.35 Å
Cl ×4 at 0.8512 0.1945 0.5058; neighbours 1 Ir at 2.36 Å, 4 K at 3.13–3.57 Å
Cl ×4 at 0.0004 0.1306 0.3174; neighbours 1 Ir at 2.36 Å, 4 K at 3.09–3.11 Å
Volume 256.4 Å³ per formula unit, formation energy -382 kcal/mol

---

### K3SnIrCl8
Space group Pmn2_1 (No. 31), 26 atoms in the conventional cell
Cell: a = 9.308 Å, b = 9.468 Å, c = 7.765 Å
K ×4 at 0.7403 0.3753 0.9327; neighbours 9 Cl at 3.07–3.44 Å
K ×2 at 0.5000 0.8620 0.0065; neighbours 9 Cl at 3.10–3.45 Å
Sn ×2 at 0.5000 0.0908 0.5211; neighbours 4 Cl at 2.37–3.34 Å, 1 Ir at 2.50 Å
Ir ×2 at 0.0000 0.6906 0.8403; neighbours 5 Cl at 2.34–2.44 Å, 1 Sn at 2.50 Å
Cl ×2 at 0.0000 0.8159 0.5798; neighbours 1 Ir at 2.34 Å, 3 K at 3.10 Å
Cl ×4 at 0.1927 0.9354 0.2182; neighbours 1 Sn at 2.37 Å, 3 K at 3.37–3.45 Å
Cl ×2 at 0.5000 0.5301 0.1779; neighbours 1 Ir at 2.44 Å, 5 K at 3.25–3.41 Å
Cl ×4 at 0.2537 0.6890 0.8352; neighbours 1 Ir at 2.36 Å, 3 K at 3.07–3.19 Å
Cl ×2 at 0.0000 0.5633 0.1041; neighbours 1 Ir at 2.38 Å, 4 K at 3.28–3.44 Å, 1 Sn at 3.34 Å
Cl ×2 at 0.5000 0.8501 0.4292; neighbours 1 Sn at 2.39 Å, 3 K at 3.22–3.28 Å
Volume 342.2 Å³ per formula unit, formation energy -472 kcal/mol

---

### IrN4Cl6
Space group I4mm (No. 107), 22 atoms in the conventional cell
Cell: a = 8.200 Å, c = 7.851 Å
Ir ×2 at 0.0000 0.0000 0.0118; neighbours 6 Cl at 2.27–2.30 Å
N ×8 at 0.4329 0.0000 0.2758; neighbours 1 N at 1.10 Å
Cl ×2 at 0.0000 0.0000 0.3008; neighbours 1 Ir at 2.27 Å
Cl ×8 at 0.6957 0.6957 0.5087; neighbours 1 Ir at 2.27 Å
Cl ×2 at 0.5000 0.5000 0.2192; neighbours 1 Ir at 2.30 Å
Volume 263.9 Å³ per formula unit, formation energy -28 kcal/mol